## Crystal structures (calculated, ±5 kJ/mol per atom)

Tl4CrI6
Space group Cccm (No. 66), 44 atoms in the conventional cell
Cell: a = 12.513 Å, b = 12.957 Å, c = 9.558 Å
Tl ×8 at 0.8509 0.0000 0.7500
Tl ×8 at 0.0000 0.3596 0.7500
Cr ×4 at 0.2500 0.2500 0.0000
I ×8 at 0.3361 0.0173 0.0000
I ×8 at 0.9618 0.1731 0.5000
I ×8 at 0.2500 0.2500 0.2862
Volume 387.4 Å³ per formula unit, formation energy -671 kJ/mol

CrIn3
Space group P6_3/mmc (No. 194), 8 atoms in the conventional cell
Cell: a = 6.148 Å, c = 5.274 Å
Cr ×2 at 0.6667 0.3333 0.2500
In ×6 at 0.3382 0.1691 0.7500
Volume 86.3 Å³ per formula unit, formation energy 84 kJ/mol

CrIn3
Space group R-3m (No. 166), 12 atoms in the conventional cell
Cell: a = 3.289 Å, c = 28.199 Å
Cr ×3 at 0.6667 0.3333 0.3333
In ×6 at 0.6667 0.3333 0.0770
In ×3 at 0.3333 0.6667 0.1667
Volume 88.1 Å³ per formula unit, formation energy 81 kJ/mol